# Crystal structures (calculated, from a machine-learned potential, ±0.05 eV per atom)

CaC4
Space group Pm (No. 6), 10 atoms in the conventional cell
Cell: a = 6.111 Å, b = 4.868 Å, c = 6.587 Å, β = 110.74 °
Ca ×1 at 0.7590 0.5000 0.6629
Ca ×1 at 0.2513 0.0000 0.6164
C ×1 at 0.3510 0.0000 0.2067
C ×1 at 0.3408 0.5000 0.6213
C ×1 at 0.6976 0.0000 0.8585
C ×1 at 0.1708 0.5000 0.6852
C ×1 at 0.1404 0.0000 0.1022
C ×1 at 0.7964 0.0000 0.4412
C ×1 at 0.9090 0.0000 0.9746
C ×1 at 0.5833 0.0000 0.3308
Volume 91.6 Å³ per formula unit, formation energy 2.34 eV per formula unit

---

CaC4
Space group P2/m (No. 10), 5 atoms in the conventional cell
Cell: a = 3.509 Å, b = 3.483 Å, c = 4.041 Å, β = 91.30 °
Ca ×1 at 0.5000 0.0000 0.5000
C ×2 at 0.0000 0.2013 0.0000
C ×2 at 0.7033 0.5000 0.0671
Volume 49.4 Å³ per formula unit, formation energy 1.25 eV per formula unit